Polymorphs of Zn2W3O8 (calculated, from a machine-learned potential, ±8 kJ/mol)

a) Cm, 150.6 Å³ per formula unit, energy above the lowest 31.8 kJ/mol
   Zn: 4 O at 1.90–2.02 Å
   W: 6 O at 1.96–2.21 Å, 2 W at 2.56–2.65 Å
   O: 1 Zn at 1.90–2.02 Å, 2 to 3 W at 1.96–2.21 Å
b) P6_3mc, 149.3 Å³ per formula unit, energy above the lowest 0.0 kJ/mol
   Zn: 4 to 6 O at 1.90–2.26 Å
   W: 6 O at 2.00–2.07 Å, 2 W at 2.61 Å
   O: 2 to 3 W at 2.00–2.07 Å, 0 to 2 Zn at 1.90–2.26 Å


Polymorphs of Zn3As2 (±7 meV/atom)

a) Ia-3, 101.6 Å³ per formula unit, relative energy 24 meV/atom
   Zn: 4 As at 2.44–2.75 Å
   As: 6 Zn at 2.44–2.75 Å
b) I4_1/acd, 101.6 Å³ per formula unit, relative energy 82 meV/atom
   Zn: 4 As at 2.34–2.75 Å, 0 to 1 Zn at 2.82 Å
   As: 4 to 8 Zn at 2.34–2.75 Å
c) P4_2/nmc, 101.6 Å³ per formula unit, relative energy 0 meV/atom
   Zn: 4 As at 2.41–2.84 Å
   As: 6 Zn at 2.41–2.84 Å
d) P4_2/nbc, 101.5 Å³ per formula unit, relative energy 0 meV/atom
   Zn: 4 As at 2.41–2.85 Å, 0 to 2 Zn at 2.96–3.04 Å
   As: 6 Zn at 2.41–2.85 Å
e) Pn-3m, 100.7 Å³ per formula unit, relative energy 191 meV/atom
   Zn: 4 As at 2.54 Å, 4 Zn at 2.93 Å
   As: 6 Zn at 2.54 Å
f) I4_1/acd, 101.3 Å³ per formula unit, relative energy 0 meV/atom
   Zn: 4 As at 2.42–2.80 Å, 0 to 2 Zn at 2.98–3.05 Å
   As: 6 Zn at 2.42–2.80 Å


Polymorphs of Zn3B2O6 (±1.7 kcal/mol)

1) C2/c, 122.0 Å³ per formula unit, energy above the lowest 0.7 kcal/mol; a = 23.770 Å, b = 5.033 Å, c = 8.373 Å, β = 102.9 °
   Zn: 4 O at 1.91–2.00 Å
   B: 3 O at 1.36–1.39 Å
   O: 1 B at 1.36–1.39 Å, 2 Zn at 1.91–2.00 Å
2) P-1, 124.0 Å³ per formula unit, energy above the lowest 0.0 kcal/mol; a = 6.295 Å, b = 8.231 Å, c = 9.998 Å, α = 89.9 °, β = 89.9 °, γ = 73.2 °
   Zn: 4 O at 1.91–2.01 Å
   B: 3 O at 1.37 Å
   O: 1 B at 1.37 Å, 2 Zn at 1.91–2.01 Å